Lowest-energy products of mixtures of solids, 0 K (computed, from a machine-learned potential)

2 Hg2Br2 + WBr6 -> 4 HgBr2 + WBr2
Formation energies (eV): Hg2Br2 -1.975; WBr6 -3.080; HgBr2 -1.686; WBr2 -1.574.
ΔE = 4×(-1.686) + 1×(-1.574) − 2×(-1.975) − 1×(-3.080) ≈ -1.29 ± 0.11 eV

RuS2 + 2 Mn -> Ru + 2 MnS
Formation energies (eV): RuS2 -2.100; Mn 0.000; Ru 0.000; MnS -2.266.
ΔE = 1×(0.000) + 2×(-2.266) − 1×(-2.100) − 2×(0.000) ≈ -2.43 ± 0.17 eV

2 SnF2 + CF4 -> C + 2 SnF4
Formation energies (eV): SnF2 -7.07; CF4 -9.98; C 0.00; SnF4 -12.91.
ΔE = 1×(0.00) + 2×(-12.91) − 2×(-7.07) − 1×(-9.98) = -1.70 ± 0.2 eV

Ga2S3 + PtS: no products of lower energy found

TlCl3 + CuCl2: no products of lower energy found

3 Re2O7 + 7 Tb2O3 -> 6 ReO3 + 2 Tb7O12
Formation energies (eV): Re2O7 -13.34; Tb2O3 -19.27; ReO3 -6.30; Tb7O12 -70.10.
ΔE = 6×(-6.30) + 2×(-70.10) − 3×(-13.34) − 7×(-19.27) = -3.09 ± 0.7 eV

Sc2Se3 + La2Se3: no products of lower energy found

TmN + Cr: no products of lower energy found